Crystal structure (computed, ±0.7 kcal/mol per atom)

### Dy2Au5F21
Space group P-1 (No. 2), 56 atoms in the conventional cell
Cell: a = 7.830 Å, b = 8.973 Å, c = 11.808 Å, α = 89.05 °, β = 87.39 °, γ = 87.33 °
Dy ×2 at 0.1790 0.3118 0.4951
Dy ×2 at 0.1663 0.1842 0.9973
Au ×2 at 0.9394 0.0190 0.2996
Au ×2 at 0.0588 0.5084 0.7884
Au ×2 at 0.5287 0.2517 0.2390
Au ×2 at 0.3163 0.7222 0.4034
Au ×2 at 0.3368 0.7749 0.0946
F ×2 at 0.0094 0.1408 0.4198
F ×2 at 0.0997 0.7334 0.0768
F ×2 at 0.3493 0.2147 0.3522
F ×2 at 0.0825 0.1201 0.1893
F ×2 at 0.6866 0.2576 0.3551
F ×2 at 0.0754 0.7250 0.3751
F ×2 at 0.0922 0.3866 0.3106
F ×2 at 0.2046 0.4011 0.8908
F ×2 at 0.3336 0.5121 0.4468
F ×2 at 0.7127 0.2828 0.1329
F ×2 at 0.0696 0.3973 0.0890
F ×2 at 0.1992 0.4163 0.6698
F ×2 at 0.4455 0.2676 0.5679
F ×2 at 0.1464 0.1070 0.8116
F ×2 at 0.3580 0.5919 0.1761
F ×2 at 0.3239 0.9663 0.0163
F ×2 at 0.6923 0.0775 0.6480
F ×2 at 0.2047 0.0822 0.5917
F ×2 at 0.5718 0.8123 0.1146
F ×2 at 0.3770 0.2454 0.1136
F ×1 at 0.0000 0.0000 0.0000
F ×1 at 0.0000 0.5000 0.5000
Volume 413.9 Å³ per formula unit, formation energy −1280 kcal/mol